Mixtures of solids and their lowest-energy products at 0 K (calculated, from a machine-learned potential)

PdTe + Ag2Te: no products of lower energy found
BiCl3 + LuCl3: no products of lower energy found
GeBr4 + BiBr3: no products of lower energy found
LaI3 + Zr: no products of lower energy found
Tm2O3 + V2O5 ⟶ 2 TmVO4   -2.42 ± 0.2 eV
2 PrI3 + 3 Sr ⟶ 2 Pr + 3 SrI2   -5.32 ± 0.2 eV
PBr5 + SnBr4: no products of lower energy found
2 EuF3 + 3 Ca ⟶ 2 Eu + 3 CaF2   -4.98 ± 0.2 eV


LaBr3 + YBr3: no products of lower energy found
EuI2 + TaI5: no products of lower energy found
PbF2 + Mn ⟶ Pb + MnF2   -46 ± 1.8 kcal/mol
ThCl4 + 2 Mg ⟶ Th + 2 MgCl2   -20 ± 3 kcal/mol
TmCl3 + IrCl3: no products of lower energy found
9 ReCl4 + 12 Tl ⟶ Re + 8 ReCl3 + 12 TlCl   -405 ± 18 kcal/mol
PaCl5 + CsCl: no products of lower energy found
SiBr4 + PmBr3: no products of lower energy found


3 SnI4 + 4 Tm = 3 Sn + 4 TmI3   -1674 ± 40 kJ/mol
AcCl3 + ReCl4: no products of lower energy found
Dy2Se3 + La2Se3: no products of lower energy found
GeI4 + 2 Zn = Ge + 2 ZnI2   -274 ± 13 kJ/mol


3 TaI5 + 8 Ag = 8 AgI + Ta3I7
Formation energies (eV): TaI5 -3.041; Ag 0.000; AgI -0.646; Ta3I7 -5.585.
ΔE = 8×(-0.646) + 1×(-5.585) − 3×(-3.041) − 8×(0.000) ≈ -1.63 ± 0.5 eV

MnI2 + BI3: no products of lower energy found

HfI4 + TlI: no products of lower energy found

CdI2 + NbI5: no products of lower energy found